# Crystal structures (computed, from a machine-learned potential, ±0.05 eV/atom)

### CsRe2N3
Space group C2/c (No. 15), 48 atoms in the conventional cell
Cell: a = 10.467 Å, b = 14.238 Å, c = 7.244 Å, β = 125.24 °
Cs ×4 at 0.0000 0.0359 0.2500; neighbours 8 N at 2.91–4.05 Å
Cs ×4 at 0.5000 0.0086 0.2500; neighbours 10 N at 3.08–3.91 Å
Re ×8 at 0.8450 0.2898 0.8956; neighbours 5 N at 1.91–2.74 Å, 1 Re at 2.63 Å
Re ×8 at 0.6258 0.2798 0.4582; neighbours 3 N at 1.93–2.75 Å, 3 Re at 2.46–2.63 Å
N ×8 at 0.8253 0.2986 0.1590; neighbours 1 N at 1.35 Å, 3 Re at 2.03–2.75 Å, 3 Cs at 3.37–4.05 Å
N ×8 at 0.2816 0.3824 0.8300; neighbours 2 Re at 1.91 Å, 4 Cs at 2.91–3.91 Å
N ×8 at 0.4295 0.1943 0.8857; neighbours 1 N at 1.35 Å, 3 Re at 1.95–2.74 Å, 2 Cs at 3.27–3.50 Å
Volume 110.2 Å³ per formula unit, formation energy 0.404 eV/atom

### Cs3Re2N5
Space group Cc (No. 9), 80 atoms in the conventional cell
Cell: a = 18.258 Å, b = 9.739 Å, c = 13.064 Å, β = 128.09 °
Cs ×4 at 0.8307 0.3179 0.7277; neighbours 8 N at 3.09–4.05 Å
Cs ×4 at 0.9522 0.3186 0.2557; neighbours 8 N at 2.91–4.10 Å
Cs ×4 at 0.1382 0.0893 0.6496; neighbours 9 N at 3.04–4.05 Å
Cs ×4 at 0.6352 0.0906 0.3392; neighbours 8 N at 3.03–4.08 Å
Cs ×4 at 0.3817 0.5783 0.9874; neighbours 10 N at 3.21–3.96 Å
Cs ×4 at 0.8997 0.3634 0.4869; neighbours 4 N at 2.89–2.94 Å
Re ×4 at 0.7006 0.6653 0.4244; neighbours 4 N at 1.74–1.96 Å
Re ×4 at 0.0943 0.7073 0.5983; neighbours 4 N at 1.74–1.95 Å
Re ×4 at 0.7626 0.9343 0.6681; neighbours 4 N at 1.74–1.94 Å
Re ×4 at 0.0042 0.9403 0.3129; neighbours 4 N at 1.75–1.94 Å
N ×4 at 0.7846 0.5381 0.5140; neighbours 1 Re at 1.74 Å, 5 Cs at 2.89–4.05 Å
N ×4 at 0.0053 0.6194 0.5843; neighbours 1 Re at 1.74 Å, 5 Cs at 2.92–3.73 Å
N ×4 at 0.2682 0.3338 0.7827; neighbours 1 Re at 1.74 Å, 5 Cs at 2.94–3.88 Å
N ×4 at 0.5008 0.3354 0.2011; neighbours 1 Re at 1.75 Å, 5 Cs at 2.93–3.65 Å
N ×4 at 0.5818 0.5886 0.3684; neighbours 2 Re at 1.83–1.96 Å, 4 Cs at 2.91–3.98 Å
N ×4 at 0.1856 0.5840 0.6157; neighbours 2 Re at 1.84–1.95 Å, 4 Cs at 3.09–3.95 Å
N ×4 at 0.7240 0.8228 0.5190; neighbours 2 Re at 1.85–1.94 Å, 5 Cs at 3.20–3.92 Å
N ×4 at 0.0492 0.8313 0.4658; neighbours 2 Re at 1.84–1.94 Å, 5 Cs at 3.15–4.05 Å
N ×4 at 0.8849 0.9957 0.7393; neighbours 2 Re at 1.86–1.91 Å, 4 Cs at 3.26–3.37 Å
N ×4 at 0.1696 0.7986 0.7594; neighbours 2 Re at 1.88 Å, 5 Cs at 3.06–4.10 Å
Volume 228.5 Å³ per formula unit, formation energy -0.160 eV/atom

### CsRuN2
Space group Fd-3m (No. 227), 32 atoms in the conventional cell, origin choice 2
Cell: a = 8.538 Å
Cs ×8 at 0.1250 0.1250 0.6250; neighbours 12 N at 3.54 Å
Ru ×8 at 0.1250 0.6250 0.6250; neighbours 4 N at 1.85 Å
N ×16 at 0.2500 0.7500 0.5000; neighbours 2 Ru at 1.85 Å, 6 Cs at 3.54 Å
Volume 77.8 Å³ per formula unit, formation energy 0.278 eV/atom
Same arrangement of atoms: RbAlO2, CsFeO2, RbCoO2, RbGaO2

### CsN3S2
Space group P-1 (No. 2), 24 atoms in the conventional cell
Cell: a = 7.801 Å, b = 7.889 Å, c = 8.974 Å, α = 79.73 °, β = 76.82 °, γ = 86.63 °
Cs ×2 at 0.5991 0.9657 0.2783; neighbours 6 N at 3.05–3.72 Å
Cs ×2 at 0.1805 0.7664 0.2028; neighbours 8 N at 3.03–4.08 Å
S ×2 at 0.6642 0.6768 0.9199; neighbours 2 N at 1.49–1.62 Å
S ×2 at 0.2575 0.5641 0.5793; neighbours 2 N at 1.48–1.62 Å
S ×2 at 0.8460 0.7763 0.6055; neighbours 2 N at 1.66–1.72 Å
S ×2 at 0.0910 0.6591 0.8652; neighbours 2 N at 1.66–1.71 Å
N ×2 at 0.3501 0.1420 0.0522; neighbours 1 S at 1.49 Å, 4 Cs at 3.16–3.88 Å
N ×2 at 0.6586 0.2650 0.4720; neighbours 1 S at 1.48 Å, 3 Cs at 3.05–3.40 Å
N ×2 at 0.0324 0.0895 0.3284; neighbours 1 N at 1.26 Å, 1 S at 1.72 Å, 2 Cs at 3.03–3.72 Å
N ×2 at 0.9561 0.1362 0.2179; neighbours 1 N at 1.26 Å, 1 S at 1.71 Å, 3 Cs at 3.06–4.08 Å
N ×2 at 0.8813 0.4826 0.2553; neighbours 2 S at 1.62–1.66 Å, 1 Cs at 3.23 Å
N ×2 at 0.2422 0.3742 0.2470; neighbours 2 S at 1.62–1.66 Å, 1 Cs at 3.07 Å
Volume 132.3 Å³ per formula unit, formation energy 0.287 eV/atom

### Cs3Sm2N9
Space group Cc (No. 9), 56 atoms in the conventional cell
Cell: a = 13.510 Å, b = 11.270 Å, c = 8.799 Å, β = 103.63 °
Cs ×4 at 0.5005 0.4435 0.7513; neighbours 6 N at 3.11–3.18 Å
Cs ×4 at 0.3453 0.9026 0.4427; neighbours 6 N at 3.11–3.18 Å
Cs ×4 at 0.1542 0.4042 0.0555; neighbours 6 N at 3.12–3.18 Å
Sm ×4 at 0.1259 0.2503 0.6222; neighbours 9 N at 2.48–2.64 Å
Sm ×4 at 0.3699 0.2501 0.3815; neighbours 9 N at 2.40–2.51 Å
N ×4 at 0.9957 0.3268 0.7541; neighbours 2 N at 1.50 Å, 2 Sm at 2.41–2.48 Å, 2 Cs at 3.12 Å
N ×4 at 0.0341 0.2119 0.8306; neighbours 2 N at 1.50 Å, 2 Sm at 2.40–2.48 Å, 2 Cs at 3.11 Å
N ×4 at 0.9570 0.2119 0.6776; neighbours 2 N at 1.50 Å, 2 Sm at 2.40–2.48 Å, 2 Cs at 3.11 Å
N ×4 at 0.2120 0.6476 0.9157; neighbours 2 N at 1.40 Å, 2 Sm at 2.50–2.64 Å, 2 Cs at 3.14–3.18 Å
N ×4 at 0.2213 0.8625 0.9355; neighbours 2 N at 1.40 Å, 2 Sm at 2.51–2.64 Å, 2 Cs at 3.13–3.18 Å
N ×4 at 0.8238 0.2405 0.1411; neighbours 2 N at 1.40 Å, 2 Sm at 2.51–2.64 Å, 2 Cs at 3.14–3.18 Å
N ×4 at 0.2930 0.8528 0.0791; neighbours 2 N at 1.40 Å, 2 Sm at 2.51–2.64 Å, 2 Cs at 3.15 Å
N ×4 at 0.2835 0.6379 0.0592; neighbours 2 N at 1.40 Å, 2 Sm at 2.50–2.64 Å, 2 Cs at 3.16 Å
N ×4 at 0.6811 0.2600 0.8536; neighbours 2 N at 1.40 Å, 2 Sm at 2.51–2.64 Å, 2 Cs at 3.16 Å
Volume 325.5 Å³ per formula unit, formation energy 0.212 eV/atom

### CsSnN
Space group P6_3mc (No. 186), 6 atoms in the conventional cell
Cell: a = 3.504 Å, c = 13.161 Å
Cs ×2 at 0.6667 0.3333 0.7520; neighbours 3 N at 2.99 Å
Sn ×2 at 0.0000 0.0000 0.5078; neighbours 3 N at 2.26 Å
N ×2 at 0.3333 0.6667 0.5849; neighbours 3 Sn at 2.26 Å, 3 Cs at 2.99 Å
Volume 70.0 Å³ per formula unit, formation energy 0.017 eV/atom
Same arrangement of atoms: RbSnN, KSnN